PrZ4P12 in Im-3 (No. 204): Z = Fe, Ru and Os (calculated, machine-learned potential, ±1.2 kcal/mol per atom)

compound,a (Å),volume per formula unit (Å³),Z–P distance (Å),energy of formation (kcal/mol)
PrFe4P12,7.779,235.3,2.24,-242
PrRu4P12,8.025,258.4,2.35,-285
PrOs4P12,8.060,261.8,2.36,-257